Crystal structures (calculated, from a machine-learned potential, ±5 kJ/mol per atom)

Nd6I8O45
Space group P1 (No. 1), 118 atoms in the conventional cell
Cell: a = 9.452 Å, b = 12.783 Å, c = 16.459 Å, α = 88.89 °, β = 79.45 °, γ = 89.73 °
Nd: neighbours 7 to 9 O at 2.15–3.34 Å
I: neighbours 1 to 5 O at 1.78–2.45 Å
O: neighbours 0 to 6 Nd at 2.15–3.34 Å, 0 to 2 I at 1.78–2.45 Å, 0 to 1 O at 1.20 Å
Volume 977.4 Å³ per formula unit, formation energy -5736 kJ/mol

Li3FeP2O8
Space group P2_1/c (No. 14), 112 atoms in the conventional cell
Cell: a = 8.875 Å, b = 9.016 Å, c = 16.890 Å, β = 118.64 °
Li ×4 at 0.9496 0.4094 0.5535; neighbours 4 O at 1.87–2.00 Å
Li ×4 at 0.6209 0.9530 0.1975; neighbours 4 O at 2.01–2.17 Å
Li ×4 at 0.5286 0.6778 0.2399; neighbours 5 O at 1.99–2.35 Å
Li ×4 at 0.3576 0.9694 0.9896; neighbours 4 O at 1.84–2.01 Å
Li ×4 at 0.9089 0.9557 0.7555; neighbours 3 O at 1.89–2.00 Å
Li ×4 at 0.2244 0.5540 0.9556; neighbours 5 O at 2.02–2.20 Å
Fe ×4 at 0.0185 0.8006 0.6053; neighbours 6 O at 1.93–2.19 Å
Fe ×4 at 0.5407 0.4129 0.1367; neighbours 6 O at 1.90–2.14 Å
P ×4 at 0.2090 0.7824 0.8213; neighbours 4 O at 1.50–1.56 Å
P ×4 at 0.7423 0.4068 0.3597; neighbours 4 O at 1.50–1.56 Å
P ×4 at 0.8383 0.8687 0.3983; neighbours 4 O at 1.52–1.55 Å
P ×4 at 0.3941 0.2872 0.9310; neighbours 4 O at 1.52–1.55 Å
O ×4 at 0.0286 0.0131 0.5924; neighbours 1 P at 1.54 Å, 1 Fe at 1.94 Å, 1 Li at 2.02 Å
O ×4 at 0.5920 0.6276 0.1448; neighbours 1 P at 1.55 Å, 1 Fe at 1.98 Å, 1 Li at 1.99 Å
O ×4 at 0.7489 0.8017 0.3045; neighbours 1 P at 1.52 Å, 2 Li at 2.05–2.11 Å
O ×4 at 0.4218 0.1219 0.9239; neighbours 1 P at 1.52 Å, 3 Li at 1.98–2.01 Å
O ×4 at 0.5307 0.3544 0.0202; neighbours 1 P at 1.53 Å, 1 Fe at 2.00 Å, 1 Li at 2.17 Å
O ×4 at 0.0667 0.8407 0.7317; neighbours 1 P at 1.53 Å, 1 Li at 1.93 Å, 1 Fe at 2.00 Å
O ×4 at 0.9408 0.7551 0.4735; neighbours 1 P at 1.54 Å, 1 Li at 1.94 Å, 1 Fe at 2.03 Å
O ×4 at 0.0842 0.5668 0.6403; neighbours 1 P at 1.56 Å, 2 Li at 1.98–2.00 Å, 1 Fe at 2.19 Å
O ×4 at 0.6121 0.1900 0.1728; neighbours 1 P at 1.56 Å, 1 Fe at 2.11 Å, 2 Li at 2.17–2.35 Å
O ×4 at 0.5836 0.4576 0.2706; neighbours 1 P at 1.56 Å, 2 Li at 2.05–2.13 Å, 1 Fe at 2.14 Å
O ×4 at 0.1884 0.8551 0.8956; neighbours 1 P at 1.50 Å, 2 Li at 1.87–1.88 Å
O ×4 at 0.2029 0.6113 0.8268; neighbours 1 P at 1.55 Å, 2 Li at 1.89–2.15 Å, 1 Fe at 2.06 Å
O ×4 at 0.7496 0.4824 0.4404; neighbours 1 P at 1.50 Å, 2 Li at 1.84–2.00 Å
O ×4 at 0.7348 0.2359 0.3630; neighbours 1 P at 1.54 Å, 1 Fe at 2.02 Å, 1 Li at 2.21 Å
O ×4 at 0.7009 0.9430 0.4172; neighbours 1 P at 1.55 Å, 1 Fe at 1.90 Å, 1 Li at 2.17 Å
O ×4 at 0.2178 0.3181 0.9215; neighbours 1 P at 1.52 Å, 1 Fe at 1.93 Å, 1 Li at 2.20 Å
Volume 148.3 Å³ per formula unit, formation energy -3307 kJ/mol

H12B5NO12
Space group Aea2 (No. 41), 120 atoms in the conventional cell
Cell: a = 11.301 Å, b = 10.930 Å, c = 9.095 Å
B ×4 at 0.0000 0.0000 0.8962; neighbours 4 O at 1.47 Å
B ×8 at 0.1814 0.9001 0.8011; neighbours 3 O at 1.35–1.37 Å
B ×8 at 0.2010 0.5482 0.4895; neighbours 3 O at 1.35–1.38 Å
H ×8 at 0.3215 0.8229 0.7183; neighbours 1 O at 0.99 Å
H ×8 at 0.2444 0.6739 0.6356; neighbours 1 O at 0.97 Å
H ×8 at 0.9990 0.2396 0.7529; neighbours 1 O at 0.98 Å
H ×8 at 0.9873 0.8541 0.1499; neighbours 1 O at 0.98 Å
H ×8 at 0.4718 0.9307 0.9066; neighbours 1 N at 1.03 Å
H ×8 at 0.5686 0.9692 0.0375; neighbours 1 N at 1.02 Å
N ×4 at 0.5000 0.0000 0.9742; neighbours 4 H at 1.02 Å
O ×8 at 0.0621 0.9113 0.8020; neighbours 2 B at 1.35–1.47 Å
O ×8 at 0.0826 0.5673 0.4917; neighbours 2 B at 1.35–1.47 Å
O ×8 at 0.2526 0.9673 0.8931; neighbours 2 B at 1.37 Å
O ×8 at 0.2347 0.8187 0.7087; neighbours 1 H at 0.99 Å, 1 B at 1.36 Å
O ×8 at 0.2781 0.6054 0.5816; neighbours 1 H at 0.97 Å, 1 B at 1.36 Å
O ×8 at 0.0291 0.8219 0.2354; neighbours 2 H at 0.98 Å
Volume 280.8 Å³ per formula unit, formation energy -4932 kJ/mol

Li5Mn2P3O12
Space group P1 (No. 1), 44 atoms in the conventional cell
Cell: a = 8.352 Å, b = 8.354 Å, c = 9.299 Å, α = 90.15 °, β = 116.31 °, γ = 119.71 °
Li ×1 at 0.2881 0.5001 0.3998; neighbours 5 O at 1.93–2.32 Å
Li ×1 at 0.3727 0.0550 0.1060; neighbours 4 O at 1.89–1.97 Å
Li ×1 at 0.1028 0.2127 0.6043; neighbours 5 O at 1.94–2.28 Å
Li ×1 at 0.6590 0.1900 0.4052; neighbours 4 O at 1.98–2.20 Å
Li ×1 at 0.0260 0.3068 0.1008; neighbours 4 O at 1.88–1.93 Å
Li ×1 at 0.3750 0.8589 0.6020; neighbours 5 O at 1.94–2.44 Å
Li ×1 at 0.8022 0.7304 0.1480; neighbours 4 O at 1.86–2.34 Å
Li ×1 at 0.2099 0.2681 0.9026; neighbours 4 O at 1.88–1.95 Å
Li ×1 at 0.6145 0.9262 0.9021; neighbours 4 O at 1.88–1.96 Å
Li ×1 at 0.9214 0.6478 0.8545; neighbours 4 O at 1.87–2.33 Å
Mn ×1 at 0.7172 0.8459 0.5646; neighbours 6 O at 2.09–2.32 Å
Mn ×1 at 0.3014 0.6452 0.9665; neighbours 6 O at 2.11–2.27 Å
Mn ×1 at 0.6799 0.3435 0.0295; neighbours 6 O at 2.14–2.28 Å
Mn ×1 at 0.2929 0.1417 0.4358; neighbours 6 O at 2.12–2.28 Å
P ×1 at 0.8059 0.2382 0.7560; neighbours 4 O at 1.52–1.55 Å
P ×1 at 0.7939 0.0574 0.2492; neighbours 4 O at 1.53 Å
P ×1 at 0.4913 0.4401 0.2478; neighbours 4 O at 1.51–1.56 Å
P ×1 at 0.4893 0.5464 0.7556; neighbours 4 O at 1.53 Å
P ×1 at 0.2013 0.9482 0.7556; neighbours 4 O at 1.52–1.56 Å
P ×1 at 0.1867 0.7350 0.2416; neighbours 4 O at 1.53–1.55 Å
O ×1 at 0.2851 0.4160 0.1018; neighbours 1 P at 1.56 Å, 2 Li at 1.88 Å, 1 Mn at 2.27 Å
O ×1 at 0.5625 0.5767 0.4025; neighbours 1 P at 1.51 Å, 1 Li at 2.04 Å, 1 Mn at 2.09 Å
O ×1 at 0.3768 0.7728 0.4096; neighbours 1 P at 1.54 Å, 2 Li at 1.94–2.00 Å, 1 Mn at 2.28 Å
O ×1 at 0.2481 0.7948 0.1069; neighbours 1 P at 1.55 Å, 2 Li at 1.89–2.33 Å, 1 Mn at 2.13 Å
O ×1 at 0.9146 0.1406 0.7380; neighbours 1 P at 1.54 Å, 2 Li at 1.90–2.28 Å, 1 Mn at 2.23 Å
O ×1 at 0.6619 0.8637 0.1147; neighbours 1 P at 1.55 Å, 2 Li at 1.92–1.96 Å, 1 Mn at 2.27 Å
O ×1 at 0.4297 0.2400 0.2785; neighbours 1 P at 1.56 Å, 2 Li at 1.94–2.01 Å, 1 Mn at 2.16 Å
O ×1 at 0.8130 0.0359 0.4188; neighbours 1 P at 1.53 Å, 2 Li at 1.94–2.20 Å, 1 Mn at 2.17 Å
O ×1 at 0.9588 0.4557 0.8063; neighbours 1 P at 1.52 Å, 1 Li at 1.87 Å, 1 Mn at 2.15 Å
O ×1 at 0.6782 0.1616 0.1926; neighbours 1 P at 1.53 Å, 2 Li at 1.97–2.08 Å, 1 Mn at 2.15 Å
O ×1 at 0.0193 0.1768 0.2715; neighbours 1 P at 1.54 Å, 2 Li at 1.93–2.31 Å, 1 Mn at 2.28 Å
O ×1 at 0.6560 0.5034 0.1941; neighbours 1 P at 1.52 Å, 1 Li at 1.86 Å, 1 Mn at 2.17 Å
O ×1 at 0.3285 0.4831 0.8156; neighbours 1 P at 1.54 Å, 2 Li at 1.95–2.23 Å, 1 Mn at 2.11 Å
O ×1 at 0.9779 0.8248 0.7325; neighbours 1 P at 1.53 Å, 1 Li at 1.87 Å, 1 Mn at 2.14 Å
O ×1 at 0.3134 0.8397 0.7956; neighbours 1 P at 1.54 Å, 2 Li at 1.95–2.07 Å, 1 Mn at 2.27 Å
O ×1 at 0.0218 0.5170 0.1815; neighbours 1 P at 1.53 Å, 2 Li at 1.93–2.32 Å, 1 Mn at 2.14 Å
O ×1 at 0.1897 0.0122 0.6000; neighbours 1 P at 1.52 Å, 1 Mn at 2.12 Å, 2 Li at 2.14–2.44 Å
O ×1 at 0.5640 0.7476 0.7293; neighbours 1 P at 1.54 Å, 2 Li at 1.94–2.14 Å, 1 Mn at 2.32 Å
O ×1 at 0.3346 0.1304 0.9051; neighbours 1 P at 1.56 Å, 2 Li at 1.89–1.91 Å, 1 Mn at 2.18 Å
O ×1 at 0.1018 0.8504 0.2694; neighbours 1 P at 1.53 Å, 1 Li at 1.88 Å, 1 Mn at 2.19 Å
O ×1 at 0.7526 0.1828 0.8958; neighbours 1 P at 1.55 Å, 2 Li at 1.88–1.93 Å, 1 Mn at 2.28 Å
O ×1 at 0.5967 0.1610 0.5889; neighbours 1 P at 1.53 Å, 2 Li at 1.98–2.32 Å, 1 Mn at 2.21 Å
O ×1 at 0.3645 0.3973 0.5867; neighbours 1 P at 1.53 Å, 2 Li at 1.93–2.04 Å, 1 Mn at 2.20 Å
O ×1 at 0.6867 0.5512 0.8885; neighbours 1 P at 1.54 Å, 2 Li at 1.89–2.34 Å, 1 Mn at 2.17 Å
Volume 242.1 Å³ per formula unit, formation energy -5470 kJ/mol